Formation energy in eV per formula unit of A2XTl, Fm-3m (computed, ±0.05 eV per atom)

| A \ X | Zn | Cd | Hg |
| --- | --- | --- | --- |
| Pr |  | -1.90 | -2.40 |
| Pm | -1.80 | -1.90 | -2.41 |
| Sm | -1.80 | -1.91 |  |
| Ho | -1.73 |  | -2.32 |
| Tm |  | -1.68 | -2.20 |
| Yb | -1.58 | -1.80 |  |
| Lu | -1.51 | -1.53 | -2.09 |

* * *

Volume per formula unit in Å³ of A2XIr, Fm-3m (±2%)

| A \ X | Mn | Tc | Re |
| --- | --- | --- | --- |
| Ti | 56.1 | 58.5 |  |
| Zr |  | 69.4 | 69.9 |
| Hf | 65.4 | 67.9 | 68.3 |

* * *

Formation energy in kJ/mol of A2XIn, Fm-3m (±5 kJ/mol per atom)

A \ X  Zn    Cd    Hg
La     −177  −190
Nd           −196  −238
Sm     −187  −197  −243
Gd     −184  −193
Lu     −165        −211

* * *

Volume per formula unit in Å³ of A2XTl, Fm-3m (±2%)

A \ X	Zn	Cd	Hg
La	114.7	120.0	
Eu	117.6	122.8	120.2
Gd	101.2	105.9	104.8
Dy		102.8	101.6
Er	95.8		99.8